# Median bond lengths in relaxed crystals (computed)

Bi(III)–I: neighbours 6; average length, median 3.05 Å; average length, middle 80% 3.02–3.09 Å; crystals 26; example Cs2LiBiI6.


# BiI polymorphs (±7 meV/atom)

A) C2/m, 77.7 Å³ per formula unit, energy above the lowest 0 meV/atom; a = 14.321 Å, b = 4.380 Å, c = 19.853 Å, β = 93.0 °
   Bi (0.245, 0.500, 0.394): 5 I at 3.10–3.83 Å
   Bi (0.003, 0.000, 0.897): 4 I at 3.13 Å
   Bi (0.306, 0.000, 0.758): 3 I at 3.72–3.77 Å
   Bi (0.450, 0.500, 0.745): 1 I at 3.73 Å
   I (0.110, 0.500, 0.636): 2 Bi at 3.10 Å
   I (0.394, 0.500, 0.560): 4 Bi at 3.13–3.83 Å
   I (0.142, 0.500, 0.852): 4 Bi at 3.13–3.77 Å
   I (0.363, 0.000, 0.942): 3 Bi at 3.13–3.72 Å

B) C2/m, 78.4 Å³ per formula unit, energy above the lowest 0 meV/atom; a = 14.440 Å, b = 4.381 Å, c = 10.455 Å, β = 108.5 °
   Bi (0.675, 0.500, 0.985): 1 I at 3.72 Å
   Bi (0.799, 0.000, 0.712): 5 I at 3.11–3.84 Å
   I (0.960, 0.500, 0.780): 2 Bi at 3.11 Å
   I (0.863, 0.000, 0.383): 4 Bi at 3.12–3.84 Å


# Mixtures of solids and their lowest-energy products at 0 K

2 BiI3 + 3 Eu -> 2 Bi + 3 EuI2
Formation energies (kJ/mol): BiI3 -153.2; Eu 0.0; Bi 0.0; EuI2 -557.7.
ΔE = 2×(0.0) + 3×(-557.7) − 2×(-153.2) − 3×(0.0) ≈ -1367 ± 20 kJ/mol

WSe2 + Yb2Se3: no products of lower energy found

B2S3 + RuS2: no products of lower energy found


# Solid-state reactions, energies at 0 K

BiI3 + AgI -> AgBiI4   2 ± 1 kcal/mol
2 P2O5 + 3 MnO2 -> Mn3P4O16   −2 ± 9 kcal/mol
Na2Te + Cs2Te -> 2 CsNaTe   −8 ± 4 kcal/mol
2 KCl + ReCl4 -> K2ReCl6   −26 ± 1.5 kcal/mol
5 BaF2 + 3 AlF3 -> Ba5Al3F19   −32 ± 5 kcal/mol
FeBr3 + TlBr -> TlFeBr4   −6 ± 1 kcal/mol
3 P2O5 + Ce2O3 -> 2 CeP3O9   −182 ± 10 kcal/mol
3 CaO + Al2O3 -> Ca3Al2O6   −3 ± 4 kcal/mol


# BaBi2I2O2 polymorphs (±5 kJ/mol)

1) Cm, 200.3 Å³ per formula unit, relative energy 158.7 kJ/mol; a = 27.371 Å, b = 3.687 Å, c = 3.975 Å, β = 93.3 °
   Ba (0.221, 0.500, 0.443): 6 O at 2.55–3.01 Å
   Bi (0.607, 0.500, 0.834): 2 O at 2.16–2.67 Å, 2 I at 2.93–3.32 Å
   Bi (0.327, 0.000, 0.191): 1 O at 2.16 Å, 2 I at 2.86–3.30 Å
   I (0.413, 0.000, 0.810): 2 Bi at 2.86–3.30 Å
   I (0.519, 0.500, 0.378): 2 Bi at 2.93–3.32 Å
   O (0.257, 0.000, 0.911): 1 Bi at 2.16 Å, 4 Ba at 2.76–3.01 Å
   O (0.657, 0.500, 0.432): 2 Bi at 2.16–2.67 Å, 2 Ba at 2.55 Å
2) P1, 211.3 Å³ per formula unit, relative energy 0.0 kJ/mol; a = 4.357 Å, b = 6.026 Å, c = 8.253 Å, α = 78.3 °, β = 85.5 °, γ = 86.5 °
   Ba (0.821, 0.703, 0.804): 3 O at 2.57–2.64 Å, 5 I at 3.51–4.17 Å
   Bi (0.339, 0.445, 0.182): 3 O at 2.08–2.57 Å, 2 I at 3.62–3.81 Å
   Bi (0.050, 0.074, 0.046): 2 O at 2.26–2.56 Å, 2 I at 3.08–3.19 Å
   I (0.362, 0.268, 0.686): 1 Bi at 3.19 Å, 4 Ba at 3.64–4.17 Å
   I (0.742, 0.822, 0.375): 3 Bi at 3.08–3.81 Å, 1 Ba at 3.51 Å
   O (0.804, 0.403, 0.085): 3 Bi at 2.14–2.57 Å, 1 Ba at 2.63 Å
   O (0.304, 0.708, 0.977): 2 Bi at 2.08–2.56 Å, 2 Ba at 2.57–2.64 Å
3) Cm, 224.8 Å³ per formula unit, relative energy 28.8 kJ/mol; a = 7.068 Å, b = 7.375 Å, c = 8.862 Å, β = 103.3 °
   Ba (0.294, 0.000, 0.840): 2 O at 2.52 Å, 5 I at 3.52–3.80 Å
   Bi (0.972, 0.000, 0.100): 2 O at 2.31 Å, 2 I at 3.02–3.27 Å
   Bi (0.603, 0.000, 0.228): 2 O at 2.07 Å, 1 I at 3.68 Å
   I (0.204, 0.000, 0.432): 2 Bi at 3.02–3.68 Å, 1 Ba at 3.52 Å
   I (0.754, 0.000, 0.732): 1 Bi at 3.27 Å, 4 Ba at 3.59–3.80 Å
   O (0.456, 0.189, 0.071): 2 Bi at 2.07–2.31 Å, 1 Ba at 2.52 Å


# Relaxed crystal structures (±0.7 kcal/mol per atom)

BiIO
Space group P4/nmm (No. 129), 6 atoms in the conventional cell, origin choice 2
Cell: a = 3.971 Å, c = 9.085 Å
Bi ×2 at 0.2500 0.2500 0.8660; neighbours 4 O at 2.33 Å, 4 I at 3.34 Å
I ×2 at 0.7500 0.7500 0.6663; neighbours 4 Bi at 3.34 Å
O ×2 at 0.2500 0.7500 0.0000; neighbours 4 Bi at 2.33 Å
Volume 71.6 Å³ per formula unit, formation energy -65 kcal/mol

---

Bi3IO4
Space group Pnna (No. 52), 32 atoms in the conventional cell
Cell: a = 5.734 Å, b = 19.723 Å, c = 5.732 Å
Bi ×8 at 0.7992 0.6362 0.7955; neighbours 3 O at 2.10–2.12 Å, 3 I at 3.44–3.72 Å
Bi ×4 at 0.7500 0.5000 0.2988; neighbours 8 O at 2.19–2.89 Å
I ×4 at 0.7837 0.7500 0.2500; neighbours 6 Bi at 3.44–3.72 Å
O ×8 at 0.9796 0.0865 0.5381; neighbours 4 Bi at 2.10–2.89 Å
O ×8 at 0.9236 0.5608 0.5678; neighbours 3 Bi at 2.10–2.35 Å
Volume 162.1 Å³ per formula unit, formation energy -207 kcal/mol

---

PbBiIO2
Space group I4mm (No. 107), 10 atoms in the conventional cell
Cell: a = 3.989 Å, c = 13.580 Å
Bi ×2 at 0.5000 0.5000 0.1645; neighbours 4 O at 2.27 Å, 4 I at 3.53 Å
Pb ×2 at 0.0000 0.0000 0.3406; neighbours 4 O at 2.39 Å, 4 I at 3.62 Å
I ×2 at 0.0000 0.0000 0.0077; neighbours 4 Bi at 3.53 Å, 4 Pb at 3.62 Å
O ×4 at 0.5000 0.0000 0.2436; neighbours 2 Bi at 2.27 Å, 2 Pb at 2.39 Å
Volume 108.0 Å³ per formula unit, formation energy -127 kcal/mol

---

Rb2BiI5O15
Space group Aem2 (No. 39), 92 atoms in the conventional cell
Cell: a = 8.170 Å, b = 23.385 Å, c = 8.222 Å
Rb ×4 at 0.5000 0.5000 0.1496; neighbours 10 O at 2.81–3.56 Å
Rb ×4 at 0.0215 0.7500 0.1399; neighbours 9 O at 2.91–3.71 Å
Bi ×4 at 0.0000 0.5000 0.2448; neighbours 8 O at 2.35–2.64 Å
I ×8 at 0.2607 0.6342 0.3801; neighbours 3 O at 1.80–1.82 Å
I ×8 at 0.2299 0.8934 0.8907; neighbours 4 O at 1.79–2.45 Å
I ×4 at 0.5551 0.7500 0.1829; neighbours 3 O at 1.81 Å
O ×8 at 0.4361 0.9187 0.9060; neighbours 1 I at 1.79 Å, 2 Rb at 2.81–2.89 Å
O ×8 at 0.0574 0.6633 0.3991; neighbours 1 I at 1.80 Å, 2 Rb at 2.91–2.96 Å
O ×8 at 0.1213 0.9572 0.9732; neighbours 1 I at 1.86 Å, 2 Bi at 2.35–2.64 Å, 1 Rb at 3.56 Å
O ×8 at 0.1851 0.9178 0.6846; neighbours 1 I at 1.83 Å, 1 Bi at 2.50 Å, 1 Rb at 3.22 Å
O ×8 at 0.2182 0.5615 0.3142; neighbours 1 I at 1.82 Å, 1 Bi at 2.36 Å, 1 Rb at 3.03 Å
O ×8 at 0.3121 0.6644 0.1841; neighbours 1 I at 1.81 Å, 1 Rb at 3.13 Å
O ×4 at 0.6022 0.7500 0.9668; neighbours 1 I at 1.82 Å, 1 Rb at 3.71 Å
O ×8 at 0.6914 0.6927 0.2407; neighbours 2 I at 1.81–2.45 Å, 1 Rb at 3.12 Å
Volume 392.7 Å³ per formula unit, formation energy -404 kcal/mol


# Bi3IO4 polymorphs (±1.2 kcal/mol)

A) Pnna, 162.1 Å³ per formula unit, energy above the lowest 0.0 kcal/mol; a = 5.734 Å, b = 19.723 Å, c = 5.732 Å
   Bi (0.799, 0.636, 0.795): 3 O at 2.10–2.12 Å, 3 I at 3.44–3.72 Å
   Bi (0.750, 0.500, 0.299): 8 O at 2.19–2.89 Å
   I (0.784, 0.750, 0.250): 6 Bi at 3.44–3.72 Å
   O (0.980, 0.086, 0.538): 4 Bi at 2.10–2.89 Å
   O (0.924, 0.561, 0.568): 3 Bi at 2.10–2.35 Å
B) P4/mmm, 149.0 Å³ per formula unit, energy above the lowest 1.9 kcal/mol; a = 3.944 Å, c = 9.578 Å
   Bi (0.500, 0.500, 0.736): 4 O at 2.24 Å, 4 I at 3.59 Å
   Bi (0.000, 0.000, 0.000): 8 O at 2.46 Å
   I (0.000, 0.000, 0.500): 8 Bi at 3.59 Å
   O (0.000, 0.500, 0.847): 4 Bi at 2.24–2.46 Å


# Mixtures of solids and their lowest-energy products at 0 K

BiI3 + SbI3: no products of lower energy found

TiCl4 + TcCl4: no products of lower energy found

GaBr3 + Pm = Ga + PmBr3
Formation energies (kJ/mol): GaBr3 -373; Pm 0; Ga 0; PmBr3 -796.
ΔE = 1×(0) + 1×(-796) − 1×(-373) − 1×(0) = -423 ± 10 kJ/mol

PdBr2 + GdBr3: no products of lower energy found


BiI3 + Nd → Bi + NdI3   -441 ± 10 kJ/mol
2 TlCl3 + Pt → Tl2PtCl6   -151 ± 17 kJ/mol
BeI2 + LaI3: no products of lower energy found
UCl6 + 2 Ce → U + 2 CeCl3   -1025 ± 17 kJ/mol
CoF2 + CaF2: no products of lower energy found
Np2O5 + 2 Tl → 2 NpO2 + Tl2O   -116 ± 17 kJ/mol
3 CuCl2 + 2 Tl → 2 CuCl + TlCl + TlCuCl3   -253 ± 20 kJ/mol
Ga2O3 + Sb2O3: no products of lower energy found
Na2Te + Zr: no products of lower energy found
PdBr2 + Ru: no products of lower energy found


BiI3 + CoI2: no products of lower energy found
2 BaSe + ZnSe -> Ba2ZnSe3   -5 ± 17 kJ/mol